Rb2AgMCl6, M = Ce, Pr, Nd, Sm, Tb, Dy, Er and Lu, space group Fm-3m (No. 225) (computed, ±0.7 kcal/mol per atom)

| compound | a (Å) | M–Cl distance (Å) | formation energy from the elements (kcal/mol) |
| --- | --- | --- | --- |
| Rb2AgCeCl6 | 10.774 | 2.71 | −483 |
| Rb2AgPrCl6 | 10.737 | 2.69 | −481 |
| Rb2AgNdCl6 | 10.707 | 2.68 | −483 |
| Rb2AgSmCl6 | 10.658 | 2.65 | −484 |
| Rb2AgTbCl6 | 10.587 | 2.62 | −487 |
| Rb2AgDyCl6 | 10.563 | 2.60 | −489 |
| Rb2AgErCl6 | 10.524 | 2.58 | −491 |
| Rb2AgLuCl6 | 10.462 | 2.55 | −488 |

Polymorphs of RbAg3S2 (±0.9 kcal/mol)

a) C2/m, 134.1 Å³ per formula unit, energy above the lowest 0.5 kcal/mol; a = 15.993 Å, b = 4.259 Å, c = 8.658 Å, β = 114.6 °
   Rb (0.135, 0.000, 0.545): 7 S at 3.33–3.56 Å
   Ag (0.096, 0.500, 0.152): 3 S at 2.50–2.60 Å
   Ag (0.187, 0.500, 0.921): 4 S at 2.47–3.17 Å
   Ag (0.057, 0.000, 0.899): 3 S at 2.56–2.64 Å
   S (0.197, 0.000, 0.199): 6 Ag at 2.47–3.17 Å, 3 Rb at 3.42–3.52 Å
   S (0.018, 0.500, 0.719): 4 Ag at 2.50–2.56 Å, 4 Rb at 3.33–3.56 Å
b) C2/m, 136.2 Å³ per formula unit, energy above the lowest 0.0 kcal/mol; a = 15.678 Å, b = 4.296 Å, c = 10.022 Å, β = 126.2 °
   Rb (0.899, 0.000, 0.553): 7 S at 3.29–3.51 Å
   Ag (0.923, 0.500, 0.055): 3 S at 2.47–2.70 Å
   Ag (0.304, 0.500, 0.116): 3 S at 2.53–3.23 Å
   Ag (0.799, 0.000, 0.808): 3 S at 2.52–2.62 Å
   S (0.893, 0.500, 0.270): 5 Ag at 2.47–3.23 Å, 4 Rb at 3.40–3.51 Å
   S (0.864, 0.500, 0.765): 4 Ag at 2.47–2.70 Å, 3 Rb at 3.29–3.42 Å

Polymorphs of Rb11Ag3Al14Si10O48 (±13 kcal/mol)

1) P1, 1823.7 Å³ per formula unit, relative energy 0.0 kcal/mol; a = 11.915 Å, b = 11.928 Å, c = 12.845 Å, α = 89.7 °, β = 87.6 °, γ = 89.0 °
   Rb: 5 to 9 O at 2.60–3.75 Å
   Al: 4 O at 1.70–1.82 Å
   Si: 4 O at 1.58–1.65 Å
   Ag: 0 to 4 O at 2.23–2.61 Å, 1 to 2 Ag at 2.66–2.69 Å
   O: 0 to 2 Si at 1.58–1.65 Å, 0 to 4 Rb at 2.60–3.75 Å, 0 to 2 Al at 1.70–1.82 Å, 0 to 2 Ag at 2.23–2.61 Å

2) P1, 1793.8 Å³ per formula unit, relative energy 5.3 kcal/mol; a = 11.841 Å, b = 12.007 Å, c = 12.622 Å, α = 90.8 °, β = 90.0 °, γ = 91.4 °
   Rb: 4 to 7 O at 2.67–3.68 Å
   Al: 4 O at 1.68–1.82 Å
   Si: 4 O at 1.58–1.65 Å
   Ag: 1 to 2 Ag at 2.62–2.69 Å, 0 to 3 O at 2.37–2.56 Å
   O: 0 to 2 Si at 1.58–1.65 Å, 0 to 3 Rb at 2.67–3.68 Å, 0 to 2 Al at 1.68–1.82 Å, 0 to 1 Ag at 2.37–2.56 Å

Crystal structure (±0.03 eV per atom)

Rb3Ag9Sb4S12
Space group I-4 (No. 82), 56 atoms in the conventional cell
Cell: a = 10.832 Å, c = 11.658 Å
Rb ×2; neighbours 8 S at 3.35–3.50 Å
Rb ×4; neighbours 8 S at 3.35–3.61 Å
Ag ×2; neighbours 4 S at 2.76 Å
Ag ×8; neighbours 4 S at 2.50–3.00 Å
Ag ×8; neighbours 3 S at 2.51–2.55 Å
Sb ×8; neighbours 3 S at 2.41–2.45 Å
S ×8; neighbours 1 Sb at 2.45 Å, 3 Ag at 2.53–2.76 Å, 2 Rb at 3.50–3.61 Å
S ×8; neighbours 1 Sb at 2.44 Å, 3 Ag at 2.51–3.00 Å, 2 Rb at 3.35–3.38 Å
S ×8; neighbours 1 Sb at 2.41 Å, 2 Ag at 2.50–2.55 Å, 2 Rb at 3.35 Å
Volume 683.9 Å³ per formula unit, formation energy -12.91 eV per formula unit

Polymorphs of RbLiAgO2 (±7 meV/atom)

a) Pmmm, 74.0 Å³ per formula unit, relative energy 0 meV/atom
   Rb: 8 O at 3.05 Å
   Li: 4 O at 2.14 Å
   Ag: 4 O at 2.16 Å
   O: 2 Li at 2.14 Å, 2 Ag at 2.16 Å, 4 Rb at 3.05 Å
b) Pmmm, 85.1 Å³ per formula unit, relative energy 104 meV/atom
   Rb: 8 O at 3.19 Å
   Li: 4 O at 1.98 Å
   Ag: 4 O at 2.16 Å
   O: 2 Li at 1.98 Å, 2 Ag at 2.16 Å, 4 Rb at 3.19 Å
c) Pmm2, 109.3 Å³ per formula unit, relative energy 152 meV/atom
   Rb: 4 O at 2.80 Å
   Li: 2 O at 1.74 Å
   Ag: 4 O at 2.14 Å
   O: 1 Li at 1.74 Å, 2 Ag at 2.14 Å, 2 Rb at 2.80 Å

Reaction energies between solids at 0 K

3 Ag2S + Cs2S → 2 CsAg3S2   -139 ± 30 kJ/mol
2 BaS + TiS2 → Ba2TiS4   -50 ± 15 kJ/mol
3 AlCl3 + HoCl3 → HoAl3Cl12   -16 ± 11 kJ/mol
Na2O + 6 CoO → Na2Co6O7   50 ± 20 kJ/mol

Coordination of Ag by S alone, 849 crystal sites

neighbours	share
4	60%
3	16%
6	12%
2	5%
5	5%
other	2%

Reaction energies between solids at 0 K

Ag2S + MgF2 -> 2 AgF + MgS
Formation energies (kJ/mol): Ag2S -30; MgF2 -1127; AgF -204; MgS -337.
ΔE = 2×(-204) + 1×(-337) − 1×(-30) − 1×(-1127) = 412 ± 13 kJ/mol

Ca3N2 + 2 ScI3 -> 3 CaI2 + 2 ScN
Formation energies (kJ/mol): Ca3N2 -406.8; ScI3 -501.3; CaI2 -537.3; ScN -412.1.
ΔE = 3×(-537.3) + 2×(-412.1) − 1×(-406.8) − 2×(-501.3) ≈ -1027 ± 40 kJ/mol

MgSe + BaO -> MgO + BaSe
Formation energies (kJ/mol): MgSe -294; BaO -553; MgO -604; BaSe -462.
ΔE = 1×(-604) + 1×(-462) − 1×(-294) − 1×(-553) = -219 ± 12 kJ/mol

3 CaTe + 2 LaI3 -> 3 CaI2 + La2Te3
Formation energies (kJ/mol): CaTe -365.5; LaI3 -673.3; CaI2 -537.3; La2Te3 -882.2.
ΔE = 3×(-537.3) + 1×(-882.2) − 3×(-365.5) − 2×(-673.3) ≈ -51 ± 40 kJ/mol

2 SrS + HfTe2 -> 2 SrTe + HfS2
Formation energies (kJ/mol): SrS -479.61; HfTe2 -286.63; SrTe -390.10; HfS2 -515.11.
ΔE = 2×(-390.10) + 1×(-515.11) − 2×(-479.61) − 1×(-286.63) ≈ -49 ± 20 kJ/mol

2 LiCl + BaI2 -> 2 LiI + BaCl2
Formation energies (kJ/mol): LiCl -410; BaI2 -610; LiI -272; BaCl2 -865.
ΔE = 2×(-272) + 1×(-865) − 2×(-410) − 1×(-610) = 21 ± 5 kJ/mol

BeBr2 + CaTe -> BeTe + CaBr2
Formation energies (kJ/mol): BeBr2 -354; CaTe -366; BeTe -108; CaBr2 -672.
ΔE = 1×(-108) + 1×(-672) − 1×(-354) − 1×(-366) = -60 ± 14 kJ/mol

GaCl3 + YBr3 -> GaBr3 + YCl3
Formation energies (kJ/mol): GaCl3 -522; YBr3 -834; GaBr3 -373; YCl3 -1018.
ΔE = 1×(-373) + 1×(-1018) − 1×(-522) − 1×(-834) = -35 ± 6 kJ/mol

La2O3 + 2 NdI3 -> 2 LaI3 + Nd2O3
Formation energies (kJ/mol): La2O3 -1792; NdI3 -594; LaI3 -673; Nd2O3 -1807.
ΔE = 2×(-673) + 1×(-1807) − 1×(-1792) − 2×(-594) = -173 ± 20 kJ/mol

Li2S + Cs2O -> Li2O + Cs2S
Formation energies (kJ/mol): Li2S -447; Cs2O -339; Li2O -601; Cs2S -361.
ΔE = 1×(-601) + 1×(-361) − 1×(-447) − 1×(-339) = -176 ± 13 kJ/mol